# Bond lengths by coordination number (calculated)

| bond | neighbours | average length, median (Å) | average length, middle 80% (Å) | crystals | example |
| --- | --- | --- | --- | --- | --- |
| Si–Se | 4 | 2.26 | 2.25–2.29 | 71 | Cu2HgSiSe4 |
| Si–Se | 6 | 2.53 | 2.52–2.54 | 6 | NiSi2Se4 |